Isostructural Li2T2S3O12, T = V, Mn, Fe and Co, Pbca (No. 61) (calculated, from a machine-learned potential, ±0.03 eV per atom)

compound	a (Å)	b (Å)	c (Å)	volume per formula unit (Å³)	T–O distance (Å)	energy of formation (eV per formula unit)
Li2V2S3O12	8.622	8.729	23.804	223.9	2.06	−37.32
Li2Mn2S3O12	8.677	8.775	24.022	228.6	2.09	−37.70
Li2Fe2S3O12	8.589	8.653	23.795	221.1	2.04	−34.52
Li2Co2S3O12	8.500	8.622	23.581	216.0	2.02	−33.66